Isostructural G2Cu10Sb4S13, G = Zn, Cd and Hg, I-42m (No. 121) (computed, from a machine-learned potential, ±0.03 eV/atom)

compound: Zn2Cu10Sb4S13, Cd2Cu10Sb4S13, Hg2Cu10Sb4S13
a (Å): 10.365, 10.342, 10.398
c (Å): 10.410, 10.760, 10.650
volume per formula unit (Å³): 559.2, 575.5, 575.7
G–S distance (Å): 2.28, 2.46, 2.46
formation energy (eV/atom): -0.398, -0.377, -0.318

---

Relaxed crystal structures (±5 kJ/mol per atom)

### Li2CuSbP2O8
Space group P2_1/m (No. 11), 28 atoms in the conventional cell
Cell: a = 4.720 Å, b = 6.855 Å, c = 10.297 Å, β = 99.78 °
Li ×2 at 0.0000 0.0000 0.5000; neighbours 6 O at 1.95–2.42 Å
Li ×2 at 0.5000 0.0000 0.0000; neighbours 6 O at 2.15–2.26 Å
Cu ×2 at 0.0212 0.2500 0.2395; neighbours 2 O at 1.92–1.97 Å
Sb ×2 at 0.5529 0.7500 0.2827; neighbours 5 O at 2.04–2.38 Å, 1 P at 2.80 Å
P ×2 at 0.5553 0.2500 0.4283; neighbours 4 O at 1.52–1.60 Å
P ×2 at 0.1003 0.7500 0.0685; neighbours 4 O at 1.50–1.58 Å, 1 Sb at 2.80 Å
O ×2 at 0.2900 0.7500 0.4213; neighbours 1 P at 1.60 Å, 1 Sb at 2.04 Å, 2 Li at 2.42 Å
O ×2 at 0.2290 0.2500 0.4227; neighbours 1 P at 1.53 Å, 1 Cu at 1.97 Å, 2 Li at 2.24 Å
O ×4 at 0.6653 0.0670 0.3698; neighbours 1 P at 1.52 Å, 1 Li at 1.95 Å, 1 Sb at 2.38 Å
O ×4 at 0.2608 0.5772 0.1522; neighbours 1 P at 1.58 Å, 1 Sb at 2.12 Å, 1 Li at 2.15 Å
O ×2 at 0.7800 0.7500 0.0628; neighbours 1 P at 1.50 Å, 2 Li at 2.19 Å
O ×2 at 0.8016 0.2500 0.0649; neighbours 1 P at 1.52 Å, 1 Cu at 1.92 Å, 2 Li at 2.26 Å
Volume 164.2 Å³ per formula unit, formation energy -2898 kJ/mol

---

### Fe3P4O16
Space group P1 (No. 1), 46 atoms in the conventional cell
Cell: a = 6.277 Å, b = 10.145 Å, c = 10.719 Å, α = 102.11 °, β = 90.94 °, γ = 107.18 °
Fe ×1 at 0.6686 0.3034 0.2117; neighbours 6 O at 1.92–2.11 Å
Fe ×1 at 0.3312 0.6970 0.7874; neighbours 6 O at 1.91–2.12 Å
Fe ×1 at 0.9999 0.5002 0.9980; neighbours 6 O at 1.89–2.08 Å
Fe ×1 at 0.6401 0.2971 0.7151; neighbours 6 O at 1.90–2.20 Å
Fe ×1 at 0.3598 0.7022 0.2838; neighbours 6 O at 1.91–2.18 Å
Fe ×1 at 0.4999 0.5000 0.4982; neighbours 6 O at 1.80–2.07 Å
P ×1 at 0.2504 0.8291 0.0621; neighbours 4 O at 1.51–1.57 Å
P ×1 at 0.7828 0.5954 0.7656; neighbours 4 O at 1.50–1.61 Å
P ×1 at 0.4387 0.1753 0.4330; neighbours 4 O at 1.49–1.57 Å
P ×1 at 0.1912 0.4036 0.7259; neighbours 4 O at 1.50–1.58 Å
P ×1 at 0.5608 0.8248 0.5651; neighbours 4 O at 1.49–1.56 Å
P ×1 at 0.2168 0.4044 0.2302; neighbours 4 O at 1.50–1.61 Å
P ×1 at 0.8089 0.5964 0.2700; neighbours 4 O at 1.50–1.58 Å
P ×1 at 0.7503 0.1712 0.9364; neighbours 4 O at 1.51–1.57 Å
O ×1 at 0.2176 0.0476 0.4090; neighbours 1 P at 1.57 Å
O ×1 at 0.9523 0.3162 0.6838; neighbours 1 P at 1.50 Å, 1 Fe at 1.95 Å
O ×1 at 0.2799 0.5131 0.6386; neighbours 1 P at 1.58 Å, 2 Fe at 2.07–2.12 Å
O ×1 at 0.1831 0.9662 0.1158; neighbours 1 P at 1.57 Å
O ×1 at 0.6072 0.1631 0.8186; neighbours 1 P at 1.51 Å, 1 Fe at 1.90 Å
O ×1 at 0.9820 0.3169 0.2405; neighbours 1 P at 1.50 Å, 1 Fe at 1.95 Å
O ×1 at 0.0466 0.6977 0.0376; neighbours 1 P at 1.52 Å, 1 Fe at 1.89 Å
O ×1 at 0.7209 0.4874 0.3580; neighbours 1 P at 1.58 Å, 2 Fe at 2.07–2.11 Å
O ×1 at 0.2312 0.5151 0.1453; neighbours 1 P at 1.57 Å, 2 Fe at 2.08 Å
O ×1 at 0.6590 0.6864 0.2634; neighbours 1 P at 1.50 Å, 1 Fe at 1.94 Å
O ×1 at 0.8257 0.0346 0.9238; neighbours 1 P at 1.57 Å
O ×1 at 0.6888 0.4831 0.6319; neighbours 1 P at 1.61 Å, 2 Fe at 1.91–2.20 Å
O ×1 at 0.3669 0.3158 0.1890; neighbours 1 P at 1.50 Å, 1 Fe at 1.95 Å
O ×1 at 0.7759 0.9519 0.6183; neighbours 1 P at 1.56 Å
O ×1 at 0.0475 0.6846 0.3122; neighbours 1 P at 1.51 Å, 1 Fe at 1.95 Å
O ×1 at 0.4003 0.8362 0.1779; neighbours 1 P at 1.52 Å, 1 Fe at 1.91 Å
O ×1 at 0.4613 0.8400 0.4433; neighbours 1 P at 1.49 Å, 1 Fe at 1.93 Å
O ×1 at 0.3101 0.5164 0.3643; neighbours 1 P at 1.61 Å, 2 Fe at 1.91–2.18 Å
O ×1 at 0.5762 0.1711 0.3206; neighbours 1 P at 1.49 Å, 1 Fe at 1.93 Å
O ×1 at 0.6225 0.1620 0.0546; neighbours 1 P at 1.52 Å, 1 Fe at 1.92 Å
O ×1 at 0.2132 0.5141 0.8574; neighbours 1 P at 1.58 Å, 2 Fe at 2.03–2.08 Å
O ×1 at 0.6337 0.6849 0.8070; neighbours 1 P at 1.50 Å, 1 Fe at 1.95 Å
O ×1 at 0.3703 0.8385 0.9421; neighbours 1 P at 1.51 Å, 1 Fe at 1.91 Å
O ×1 at 0.5428 0.1592 0.5539; neighbours 1 P at 1.50 Å, 1 Fe at 1.94 Å
O ×1 at 0.3402 0.3129 0.7324; neighbours 1 P at 1.50 Å, 1 Fe at 1.94 Å
O ×1 at 0.6345 0.6880 0.5396; neighbours 1 P at 1.56 Å, 1 Fe at 1.80 Å
O ×1 at 0.4194 0.8298 0.6769; neighbours 1 P at 1.50 Å, 1 Fe at 1.94 Å
O ×1 at 0.9537 0.3027 0.9586; neighbours 1 P at 1.52 Å, 1 Fe at 1.89 Å
O ×1 at 0.0178 0.6820 0.7549; neighbours 1 P at 1.50 Å, 1 Fe at 1.95 Å
O ×1 at 0.7872 0.4854 0.1390; neighbours 1 P at 1.58 Å, 2 Fe at 2.03–2.09 Å
O ×1 at 0.3649 0.3122 0.4576; neighbours 1 P at 1.56 Å, 1 Fe at 1.80 Å
O ×1 at 0.7680 0.4853 0.8512; neighbours 1 P at 1.57 Å, 2 Fe at 2.08 Å
Volume 317.7 Å³ per formula unit, formation energy -4163 kJ/mol

---

### InO2
Space group Pnnm (No. 58), 6 atoms in the conventional cell
Cell: a = 4.246 Å, b = 5.159 Å, c = 3.335 Å
In ×2 at 0.5000 0.0000 0.5000; neighbours 6 O at 2.14–2.17 Å
O ×4 at 0.2927 0.3783 0.5000; neighbours 3 In at 2.14–2.17 Å
Volume 36.5 Å³ per formula unit, formation energy -341 kJ/mol

---

### Co3P2O9
Space group P-1 (No. 2), 56 atoms in the conventional cell
Cell: a = 7.476 Å, b = 9.206 Å, c = 10.301 Å, α = 76.22 °, β = 87.83 °, γ = 89.21 °
Co ×2 at 0.8126 0.2162 0.7249; neighbours 5 O at 1.93–2.21 Å
Co ×2 at 0.2708 0.3373 0.3000; neighbours 5 O at 1.91–2.27 Å
Co ×2 at 0.2696 0.8948 0.9605; neighbours 4 O at 1.93–2.19 Å, 1 P at 2.27 Å
Co ×2 at 0.8195 0.6687 0.9927; neighbours 4 O at 1.81–2.04 Å, 1 P at 2.18 Å
Co ×2 at 0.3097 0.9815 0.5696; neighbours 5 O at 1.95–2.12 Å
Co ×2 at 0.8205 0.5185 0.4259; neighbours 5 O at 1.95–2.14 Å
P ×2 at 0.0389 0.6025 0.1290; neighbours 3 O at 1.52–1.58 Å, 1 Co at 2.18 Å
P ×2 at 0.5434 0.9132 0.8542; neighbours 3 O at 1.51–1.53 Å, 1 Co at 2.27 Å
P ×2 at 0.5139 0.2915 0.5302; neighbours 4 O at 1.51–1.57 Å
P ×2 at 0.0148 0.2004 0.4742; neighbours 4 O at 1.51–1.57 Å
O ×2 at 0.1237 0.4436 0.1391; neighbours 1 P at 1.57 Å, 2 Co at 1.92–2.06 Å
O ×2 at 0.6563 0.0482 0.8536; neighbours 1 P at 1.51 Å, 2 Co at 2.12–2.19 Å
O ×2 at 0.3727 0.9380 0.7744; neighbours 1 P at 1.53 Å, 2 Co at 1.99–2.12 Å
O ×2 at 0.9810 0.6160 0.2686; neighbours 1 P at 1.52 Å, 2 Co at 2.01–2.21 Å
O ×2 at 0.6459 0.7707 0.8506; neighbours 1 P at 1.52 Å, 2 Co at 2.04–2.10 Å
O ×2 at 0.1963 0.7193 0.0949; neighbours 1 P at 1.58 Å, 2 Co at 1.93–2.08 Å
O ×2 at 0.2969 0.5980 0.8613; neighbours 1 O at 1.25 Å
O ×2 at 0.7498 0.8067 0.0839; neighbours 1 O at 1.34 Å, 1 Co at 1.81 Å
O ×2 at 0.1973 0.1425 0.4273; neighbours 1 P at 1.56 Å, 2 Co at 2.02 Å
O ×2 at 0.6954 0.3509 0.5684; neighbours 1 P at 1.57 Å, 2 Co at 2.01–2.07 Å
O ×2 at 0.4894 0.3636 0.3818; neighbours 1 P at 1.53 Å, 1 Co at 1.91 Å
O ×2 at 0.9833 0.1267 0.6216; neighbours 1 P at 1.52 Å, 1 Co at 1.93 Å
O ×2 at 0.5340 0.1189 0.5523; neighbours 1 P at 1.56 Å, 2 Co at 2.05–2.09 Å
O ×2 at 0.0495 0.3732 0.4466; neighbours 1 P at 1.57 Å, 3 Co at 2.10–2.27 Å
O ×2 at 0.3633 0.3266 0.6196; neighbours 1 P at 1.51 Å, 1 Co at 1.95 Å
O ×2 at 0.8677 0.1769 0.3850; neighbours 1 P at 1.51 Å, 1 Co at 1.95 Å
O ×2 at 0.1294 0.0827 0.9397; neighbours 1 O at 1.34 Å, 1 Co at 1.98 Å
O ×2 at 0.6520 0.5331 0.0937; neighbours 1 O at 1.25 Å, 1 Co at 1.88 Å
Volume 172.0 Å³ per formula unit, formation energy -2055 kJ/mol

---

### CeSb3
Space group Pm-3m (No. 221), 4 atoms in the conventional cell
Cell: a = 4.734 Å
Ce ×1 at 0.0000 0.0000 0.0000; neighbours 12 Sb at 3.35 Å, 6 Ce at 4.73 Å
Sb ×3 at 0.0000 0.5000 0.5000; neighbours 4 Ce at 3.35 Å
Volume 106.1 Å³ per formula unit, formation energy -254 kJ/mol

---

### V7S8
Space group P1 (No. 1), 15 atoms in the conventional cell
Cell: a = 6.592 Å, b = 6.636 Å, c = 6.658 Å, α = 60.59 °, β = 75.38 °, γ = 60.24 °
V ×1 at 0.5331 0.6996 0.5037; neighbours 6 S at 2.32–2.53 Å, 2 V at 2.78–2.83 Å
V ×1 at 0.5105 0.2896 0.4955; neighbours 6 S at 2.33–2.59 Å, 1 V at 2.83 Å
V ×1 at 0.0008 0.7161 0.5127; neighbours 6 S at 2.32–2.49 Å
V ×1 at 0.9578 0.2922 0.4947; neighbours 6 S at 2.26–2.51 Å, 1 V at 2.78 Å
V ×1 at 0.4736 0.9933 0.9968; neighbours 6 S at 2.33–2.54 Å
V ×1 at 0.4708 0.5465 0.9924; neighbours 6 S at 2.30–2.63 Å, 1 V at 2.87 Å
V ×1 at 0.0415 0.9758 0.0032; neighbours 6 S at 2.36–2.52 Å, 1 V at 2.87 Å
S ×1 at 0.1684 0.0215 0.2787; neighbours 5 V at 2.38–2.51 Å
S ×1 at 0.1668 0.5317 0.2532; neighbours 5 V at 2.30–2.45 Å
S ×1 at 0.6697 0.0442 0.2413; neighbours 6 V at 2.49–2.63 Å
S ×1 at 0.6809 0.5525 0.2208; neighbours 5 V at 2.26–2.33 Å
S ×1 at 0.3216 0.4564 0.7673; neighbours 5 V at 2.35–2.43 Å
S ×1 at 0.3336 0.9807 0.7122; neighbours 6 V at 2.36–2.51 Å
S ×1 at 0.8370 0.4434 0.7782; neighbours 5 V at 2.32–2.45 Å
S ×1 at 0.8339 0.9565 0.7494; neighbours 5 V at 2.40–2.51 Å
Volume 220.2 Å³ per formula unit, formation energy -1635 kJ/mol

---

Crystal structures of Cu3SbS3 (±7 meV/atom)

1) I-43m, 125.8 Å³ per formula unit, energy above the lowest 39 meV/atom
   Cu: 2 to 4 S at 2.30–2.35 Å
   Sb: 3 S at 2.42 Å
   S: 3 Cu at 2.30–2.35 Å, 1 Sb at 2.42 Å
2) P2_1/c, 130.9 Å³ per formula unit, energy above the lowest 1 meV/atom
   Cu: 3 S at 2.25–2.34 Å
   Sb: 3 S at 2.44–2.48 Å
   S: 3 Cu at 2.25–2.34 Å, 1 Sb at 2.44–2.48 Å
3) P2_12_12_1, 132.0 Å³ per formula unit, energy above the lowest 0 meV/atom
   Cu: 3 to 4 S at 2.24–2.85 Å
   Sb: 3 S at 2.45–2.48 Å
   S: 3 to 4 Cu at 2.24–2.85 Å, 1 Sb at 2.45–2.48 Å

---

Reactions of solids, 0 K

SbF5 + RbF ⟶ RbSbF6
Formation energies (eV): SbF5 -13.96; RbF -5.78; RbSbF6 -21.97.
ΔE = 1×(-21.97) − 1×(-13.96) − 1×(-5.78) = -2.23 ± 0.06 eV

XeF4 + 2 CrF3 ⟶ Cr2XeF10
Formation energies (eV): XeF4 -2.72; CrF3 -11.90; Cr2XeF10 -26.28.
ΔE = 1×(-26.28) − 1×(-2.72) − 2×(-11.90) = 0.24 ± 0.09 eV

NiO + Nd2O3 ⟶ NiNd2O4
Formation energies (eV): NiO -2.459; Nd2O3 -18.724; NiNd2O4 -21.025.
ΔE = 1×(-21.025) − 1×(-2.459) − 1×(-18.724) ≈ 0.16 ± 0.12 eV

Cr2Se3 + Ga2Se3 ⟶ 2 CrGaSe3
Formation energies (eV): Cr2Se3 -3.618; Ga2Se3 -3.712; CrGaSe3 -3.755.
ΔE = 2×(-3.755) − 1×(-3.618) − 1×(-3.712) ≈ -0.18 ± 0.3 eV

Re2O7 + Ta2O5 ⟶ 2 TaReO6
Formation energies (eV): Re2O7 -13.34; Ta2O5 -21.48; TaReO6 -17.19.
ΔE = 2×(-17.19) − 1×(-13.34) − 1×(-21.48) = 0.44 ± 0.3 eV

5 B2O3 + Cs2O ⟶ 2 CsB5O8
Formation energies (eV): B2O3 -13.42; Cs2O -3.52; CsB5O8 -38.09.
ΔE = 2×(-38.09) − 5×(-13.42) − 1×(-3.52) = -5.56 ± 0.5 eV

MgSe + Sc2Se3 ⟶ MgSc2Se4
Formation energies (eV): MgSe -3.04; Sc2Se3 -9.85; MgSc2Se4 -12.94.
ΔE = 1×(-12.94) − 1×(-3.04) − 1×(-9.85) = -0.05 ± 0.2 eV

Sc2S3 + Dy2S3 ⟶ 2 DyScS3
Formation energies (eV): Sc2S3 -11.074; Dy2S3 -11.985; DyScS3 -11.601.
ΔE = 2×(-11.601) − 1×(-11.074) − 1×(-11.985) ≈ -0.14 ± 0.2 eV